Crystal structure (computed, from a machine-learned potential, ±0.7 kcal/mol per atom)

Li3Mn2P4O14
Space group P-1 (No. 2), 92 atoms in the conventional cell
Cell: a = 9.696 Å, b = 9.706 Å, c = 11.097 Å, α = 88.66 °, β = 76.71 °, γ = 87.88 °
Li ×2 at 0.8865 0.2734 0.4490; neighbours 5 O at 1.90–2.28 Å
Li ×2 at 0.8203 0.5923 0.5470; neighbours 4 O at 1.86–2.11 Å
Li ×2 at 0.9116 0.8918 0.0315; neighbours 4 O at 1.81–2.00 Å
Li ×2 at 0.6577 0.1208 0.9621; neighbours 3 O at 1.87–2.00 Å
Li ×2 at 0.5924 0.3996 0.9707; neighbours 4 O at 1.87–1.89 Å
Li ×2 at 0.6191 0.0529 0.4964; neighbours 4 O at 1.88–2.08 Å
Mn ×2 at 0.8007 0.0796 0.6697; neighbours 6 O at 2.09–2.31 Å
Mn ×2 at 0.7485 0.7863 0.8215; neighbours 5 O at 1.89–2.06 Å
Mn ×2 at 0.7601 0.2926 0.1728; neighbours 6 O at 2.04–2.68 Å
Mn ×2 at 0.7043 0.5724 0.3270; neighbours 6 O at 1.89–2.25 Å
P ×2 at 0.9756 0.5478 0.7464; neighbours 4 O at 1.50–1.57 Å
P ×2 at 0.8854 0.2925 0.8823; neighbours 4 O at 1.47–1.62 Å
P ×2 at 0.9392 0.0732 0.2409; neighbours 4 O at 1.50–1.58 Å
P ×2 at 0.8722 0.8520 0.4273; neighbours 4 O at 1.50–1.61 Å
P ×2 at 0.6202 0.3616 0.5734; neighbours 4 O at 1.51–1.59 Å
P ×2 at 0.5645 0.5770 0.7567; neighbours 4 O at 1.49–1.60 Å
P ×2 at 0.4770 0.9504 0.7610; neighbours 4 O at 1.49–1.59 Å
P ×2 at 0.6172 0.7813 0.1134; neighbours 4 O at 1.49–1.59 Å
O ×2 at 0.9789 0.5865 0.6146; neighbours 1 P at 1.50 Å, 2 Li at 1.86–1.93 Å
O ×2 at 0.9784 0.1646 0.5534; neighbours 1 P at 1.51 Å, 1 Li at 1.90 Å, 1 Mn at 2.09 Å
O ×2 at 0.9105 0.9126 0.7389; neighbours 1 P at 1.54 Å, 2 Mn at 2.06–2.13 Å
O ×2 at 0.8893 0.6517 0.8391; neighbours 1 P at 1.54 Å, 1 Mn at 1.89 Å
O ×2 at 0.8986 0.4070 0.7717; neighbours 2 P at 1.57–1.62 Å
O ×2 at 0.8171 0.1729 0.8342; neighbours 1 P at 1.52 Å, 1 Li at 1.92 Å, 1 Mn at 2.10 Å
O ×2 at 0.7762 0.3527 0.9926; neighbours 1 P at 1.53 Å, 1 Li at 1.89 Å, 1 Mn at 2.04 Å
O ×2 at 0.9721 0.7338 0.0952; neighbours 1 P at 1.47 Å, 1 Li at 1.81 Å
O ×2 at 0.8849 0.9279 0.2952; neighbours 2 P at 1.58–1.61 Å
O ×2 at 0.9325 0.0719 0.1073; neighbours 1 P at 1.50 Å, 2 Li at 1.93–1.99 Å, 1 Mn at 2.68 Å
O ×2 at 0.8728 0.4706 0.2308; neighbours 1 P at 1.55 Å, 2 Mn at 1.98–2.26 Å
O ×2 at 0.8122 0.7132 0.4120; neighbours 1 P at 1.52 Å, 1 Li at 1.90 Å, 1 Mn at 2.11 Å
O ×2 at 0.8405 0.1851 0.3101; neighbours 1 P at 1.52 Å, 1 Li at 1.93 Å, 1 Mn at 2.10 Å
O ×2 at 0.7785 0.9444 0.5211; neighbours 1 P at 1.50 Å, 1 Li at 1.91 Å, 1 Mn at 2.18 Å
O ×2 at 0.7179 0.4461 0.4723; neighbours 1 P at 1.54 Å, 1 Mn at 2.03 Å, 2 Li at 2.06–2.28 Å
O ×2 at 0.6770 0.6829 0.6993; neighbours 1 P at 1.54 Å, 1 Mn at 1.97 Å, 1 Li at 2.11 Å
O ×2 at 0.6829 0.2177 0.5767; neighbours 1 P at 1.51 Å, 2 Li at 2.03–2.23 Å, 1 Mn at 2.13 Å
O ×2 at 0.6267 0.9495 0.7937; neighbours 1 P at 1.58 Å, 2 Mn at 2.00–2.31 Å
O ×2 at 0.6303 0.4326 0.6986; neighbours 2 P at 1.59 Å
O ×2 at 0.5579 0.5658 0.8918; neighbours 1 P at 1.49 Å, 2 Li at 1.87 Å
O ×2 at 0.5210 0.2404 0.9191; neighbours 1 P at 1.49 Å, 2 Li at 1.87 Å
O ×2 at 0.7255 0.8391 1.0000; neighbours 1 P at 1.55 Å, 1 Li at 2.00 Å, 1 Mn at 2.02 Å
O ×2 at 0.6752 0.6603 0.1769; neighbours 1 P at 1.51 Å, 1 Mn at 1.93 Å
O ×2 at 0.5900 0.8976 0.2153; neighbours 2 P at 1.59 Å
O ×2 at 0.5766 0.4010 0.2790; neighbours 1 P at 1.52 Å, 2 Mn at 2.15–2.25 Å
O ×2 at 0.6159 0.1423 0.1458; neighbours 1 P at 1.51 Å, 1 Li at 2.00 Å, 1 Mn at 2.13 Å
O ×2 at 0.4852 0.9321 0.6269; neighbours 1 P at 1.49 Å, 2 Li at 1.88–2.08 Å
O ×2 at 0.5338 0.6391 0.4318; neighbours 1 P at 1.51 Å, 1 Mn at 1.89 Å
Volume 253.9 Å³ per formula unit, formation energy -1328 kcal/mol